Polymorphs of Zr3Cd2 (computed, from a machine-learned potential, ±7 meV/atom)

A) Cm, 108.2 Å³ per formula unit, energy above the lowest 0 meV/atom
   Zr: 8 Zr at 3.10–3.38 Å, 6 Cd at 3.14–3.41 Å
   Zr: 10 Zr at 2.83–4.00 Å, 4 Cd at 2.92–3.87 Å
   Zr: 8 Zr at 2.83–4.00 Å, 6 Cd at 3.16–3.32 Å
   Cd: 4 Cd at 2.89–3.10 Å, 8 Zr at 2.92–3.87 Å
   Cd: 4 Cd at 2.89–3.10 Å, 8 Zr at 3.06–3.33 Å
B) Immm, 108.4 Å³ per formula unit, energy above the lowest 3 meV/atom
   Zr: 12 Zr at 3.10–4.14 Å, 2 Cd at 3.27 Å
   Zr: 9 Zr at 3.10–4.14 Å, 5 Cd at 3.10–3.17 Å
   Cd: 6 Cd at 3.05–3.25 Å, 6 Zr at 3.10–3.27 Å